Relaxed crystal structure (computed, ±0.03 eV/atom)

CdN4I4
Space group P1 (No. 1), 9 atoms in the conventional cell
Cell: a = 4.166 Å, b = 9.739 Å, c = 9.784 Å, α = 93.83 °, β = 100.68 °, γ = 100.25 °
Cd ×1; neighbours 4 I at 2.70–3.06 Å
I ×1; neighbours 2 Cd at 2.70–3.06 Å
I ×1; neighbours 2 Cd at 2.70–3.06 Å
I ×1; neighbours 1 I at 2.69 Å
I ×1; neighbours 1 I at 2.69 Å
N ×1; neighbours 1 N at 1.10 Å
N ×1; neighbours 1 N at 1.10 Å
N ×1; neighbours 1 N at 1.10 Å
N ×1; neighbours 1 N at 1.10 Å
Volume 381.8 Å³ per formula unit, formation energy -0.143 eV/atom

* * *

Relaxed crystal structures (±5 kJ/mol per atom)

### MoWTeSe2S
Space group P3m1 (No. 156), 12 atoms in the conventional cell
Cell: a = 3.295 Å, c = 35.825 Å
Te ×1 at 0.3333 0.6667 0.4174; neighbours 3 Mo at 2.68 Å, 6 Te at 3.30 Å
Te ×1 at 0.3333 0.6667 0.5228; neighbours 3 Mo at 2.68 Å, 6 Te at 3.30 Å
Mo ×1 at 0.0000 0.0000 0.0986; neighbours 6 Se at 2.52 Å
Mo ×1 at 0.0000 0.0000 0.4701; neighbours 6 Te at 2.68 Å, 6 Mo at 3.30 Å
W ×1 at 0.3333 0.6667 0.2790; neighbours 6 Se at 2.53 Å
W ×1 at 0.3333 0.6667 0.6553; neighbours 6 S at 2.44 Å
Se ×1 at 0.0000 0.0000 0.3255; neighbours 3 W at 2.53 Å
Se ×1 at 0.3333 0.6667 0.0523; neighbours 3 Mo at 2.52 Å
Se ×1 at 0.3333 0.6667 0.1449; neighbours 3 Mo at 2.52 Å
Se ×1 at 0.0000 0.0000 0.2325; neighbours 3 W at 2.53 Å
S ×1 at 0.0000 0.0000 0.6977; neighbours 3 W at 2.44 Å
S ×1 at 0.0000 0.0000 0.6127; neighbours 3 W at 2.44 Å
Volume 168.4 Å³ per formula unit, formation energy -345 kJ/mol

---

### Li4Cu2Si3O10
Space group C2/c (No. 15), 76 atoms in the conventional cell
Cell: a = 9.102 Å, b = 5.423 Å, c = 16.129 Å, β = 97.41 °
Li ×8 at 0.2457 0.0795 0.9477; neighbours 4 O at 1.87–2.07 Å
Li ×8 at 0.3061 0.8761 0.7765; neighbours 5 O at 1.97–2.45 Å
Cu ×8 at 0.4117 0.6056 0.9200; neighbours 5 O at 1.97–2.22 Å
Si ×8 at 0.4325 0.0942 0.5978; neighbours 4 O at 1.59–1.67 Å
Si ×4 at 0.5000 0.3888 0.7500; neighbours 4 O at 1.60–1.64 Å
O ×8 at 0.1120 0.0430 0.7016; neighbours 1 Si at 1.60 Å, 2 Li at 1.97–2.20 Å, 1 Cu at 1.98 Å
O ×8 at 0.2989 0.9147 0.5660; neighbours 1 Si at 1.59 Å, 2 Li at 1.87–1.91 Å, 1 Cu at 2.22 Å
O ×8 at 0.4051 0.9647 0.8893; neighbours 1 Si at 1.63 Å, 2 Li at 1.93–1.98 Å, 1 Cu at 2.01 Å
O ×8 at 0.3943 0.2012 0.6894; neighbours 2 Si at 1.64–1.67 Å, 2 Li at 2.19–2.45 Å
O ×8 at 0.5683 0.3464 0.9579; neighbours 1 Si at 1.64 Å, 2 Cu at 1.97–2.04 Å, 1 Li at 2.07 Å
Volume 197.4 Å³ per formula unit, formation energy -4490 kJ/mol

---

### MgV2O4
Space group P2_1/m (No. 11), 28 atoms in the conventional cell
Cell: a = 5.004 Å, b = 10.218 Å, c = 5.745 Å, β = 90.24 °
Mg ×2 at 0.1618 0.2500 0.7544; neighbours 6 O at 2.07–2.19 Å
Mg ×2 at 0.4806 0.7500 0.7468; neighbours 6 O at 2.12–2.18 Å
V ×4 at 0.4816 0.9857 0.2509; neighbours 6 O at 1.97–2.09 Å, 2 V at 2.81 Å
V ×2 at 0.0000 0.0000 0.0000; neighbours 6 O at 1.96–2.05 Å, 4 V at 2.81–2.87 Å
V ×2 at 0.0000 0.5000 0.5000; neighbours 6 O at 1.97–2.06 Å, 4 V at 2.81–2.87 Å
O ×4 at 0.1410 0.8884 0.2502; neighbours 3 V at 1.96 Å, 1 Mg at 2.07 Å
O ×4 at 0.8072 0.0976 0.2493; neighbours 3 V at 1.99 Å, 1 Mg at 2.12 Å
O ×4 at 0.3370 0.1146 0.0078; neighbours 3 V at 2.02–2.05 Å, 2 Mg at 2.17–2.19 Å
O ×4 at 0.3373 0.3846 0.5010; neighbours 3 V at 1.98–2.09 Å, 2 Mg at 2.18 Å
Volume 73.4 Å³ per formula unit, formation energy -1775 kJ/mol

---

### Li4Ni5SnO12
Space group C2/m (No. 12), 44 atoms in the conventional cell
Cell: a = 5.034 Å, b = 8.559 Å, c = 9.799 Å, β = 98.70 °
Li ×8 at 0.1151 0.3268 0.2556; neighbours 6 O at 1.98–2.29 Å
Ni ×4 at 0.0000 0.1648 0.5000; neighbours 6 O at 1.88–1.91 Å
Ni ×4 at 0.0000 0.6655 0.0000; neighbours 6 O at 1.88–2.07 Å
Ni ×2 at 0.0000 0.5000 0.5000; neighbours 6 O at 2.01–2.04 Å
Sn ×2 at 0.0000 0.0000 0.0000; neighbours 6 O at 2.04–2.09 Å
O ×8 at 0.1188 0.1794 0.8870; neighbours 2 Ni at 1.88–2.07 Å, 1 Sn at 2.04 Å, 2 Li at 2.08–2.11 Å
O ×8 at 0.2066 0.3194 0.6026; neighbours 3 Ni at 1.88–2.04 Å, 2 Li at 1.98–2.29 Å
O ×4 at 0.3161 0.5000 0.3970; neighbours 3 Ni at 1.89–2.01 Å, 2 Li at 2.17 Å
O ×4 at 0.1079 0.5000 0.8920; neighbours 2 Ni at 1.90 Å, 1 Sn at 2.09 Å, 2 Li at 2.25 Å
Volume 208.7 Å³ per formula unit, formation energy -3121 kJ/mol

---

### Mg6BBi
Space group Pm (No. 6), 8 atoms in the conventional cell
Cell: a = 6.122 Å, b = 4.194 Å, c = 7.397 Å, β = 109.01 °
Mg ×1 at 0.7303 0.5000 0.0255; neighbours 1 B at 2.40 Å, 6 Mg at 2.97–3.46 Å, 2 Bi at 2.97 Å
Mg ×1 at 0.2509 0.5000 0.1762; neighbours 1 B at 2.33 Å, 6 Mg at 3.01–3.46 Å, 2 Bi at 3.13 Å
Mg ×1 at 0.9863 0.5000 0.5362; neighbours 1 B at 2.35 Å, 6 Mg at 3.00–3.29 Å, 2 Bi at 3.10 Å
Mg ×1 at 0.7919 0.0000 0.7625; neighbours 2 B at 2.46 Å, 6 Mg at 2.77–3.15 Å, 1 Bi at 3.37 Å
Mg ×1 at 0.2694 0.0000 0.8729; neighbours 2 B at 2.62 Å, 8 Mg at 2.77–3.40 Å, 1 Bi at 3.17 Å
Mg ×1 at 0.3118 0.0000 0.4848; neighbours 1 Bi at 2.93 Å, 6 Mg at 2.97–3.03 Å
Bi ×1 at 0.6517 0.0000 0.2828; neighbours 9 Mg at 2.93–3.37 Å
B ×1 at 0.0078 0.5000 0.8590; neighbours 7 Mg at 2.33–2.62 Å
Volume 179.6 Å³ per formula unit, formation energy 91 kJ/mol

---

### LiLaW2O8
Space group I-4 (No. 82), 24 atoms in the conventional cell
Cell: a = 5.294 Å, c = 11.336 Å
Li ×2 at 0.5000 0.0000 0.7500; neighbours 4 O at 2.44 Å
La ×2 at 0.5000 0.5000 0.0000; neighbours 8 O at 2.46–2.51 Å
W ×2 at 0.0000 0.5000 0.7500; neighbours 4 O at 1.78 Å
W ×2 at 0.0000 0.0000 0.0000; neighbours 4 O at 1.79 Å
O ×8 at 0.7656 0.6538 0.8372; neighbours 1 W at 1.78 Å, 1 La at 2.46 Å
O ×8 at 0.6475 0.7418 0.5860; neighbours 1 W at 1.79 Å, 1 Li at 2.44 Å, 1 La at 2.51 Å
Volume 158.9 Å³ per formula unit, formation energy -3084 kJ/mol